# Reactions of solids, 0 K (computed)

3 Li2Se + 2 K3N ⟶ 2 Li3N + 3 K2Se   −133 ± 13 kcal/mol
2 RbCl + ZnO ⟶ Rb2O + ZnCl2   115 ± 2 kcal/mol
3 CdI2 + Al2Te3 ⟶ 3 CdTe + 2 AlI3   −6 ± 10 kcal/mol

4 AgI + HfSe2 ⟶ 2 Ag2Se + HfI4
Formation energies (kcal/mol): AgI -15; HfSe2 -106; Ag2Se -10; HfI4 -119.
ΔE = 2×(-10) + 1×(-119) − 4×(-15) − 1×(-106) = 27 ± 8 kcal/mol

2 AgI + BeBr2 ⟶ 2 AgBr + BeI2
Formation energies (kcal/mol): AgI -14.89; BeBr2 -84.67; AgBr -22.45; BeI2 -50.20.
ΔE = 2×(-22.45) + 1×(-50.20) − 2×(-14.89) − 1×(-84.67) ≈ 19 ± 1.2 kcal/mol

2 K3N + Al2Se3 ⟶ 3 K2Se + 2 AlN
Formation energies (kcal/mol): K3N 44; Al2Se3 -122; K2Se -89; AlN -75.
ΔE = 3×(-89) + 2×(-75) − 2×(44) − 1×(-122) = -383 ± 10 kcal/mol

3 LiCl + GaF3 ⟶ 3 LiF + GaCl3
Formation energies (kcal/mol): LiCl -98; GaF3 -271; LiF -148; GaCl3 -125.
ΔE = 3×(-148) + 1×(-125) − 3×(-98) − 1×(-271) = -4 ± 1.7 kcal/mol

3 K2Se + 2 NdBr3 ⟶ 6 KBr + Nd2Se3
Formation energies (kcal/mol): K2Se -88.6; NdBr3 -201.2; KBr -92.5; Nd2Se3 -254.3.
ΔE = 6×(-92.5) + 1×(-254.3) − 3×(-88.6) − 2×(-201.2) ≈ -141 ± 12 kcal/mol

3 Ag2S + 2 LaI3 ⟶ 6 AgI + La2S3
Formation energies (kcal/mol): Ag2S -7.1; LaI3 -160.9; AgI -14.9; La2S3 -287.1.
ΔE = 6×(-14.9) + 1×(-287.1) − 3×(-7.1) − 2×(-160.9) ≈ -33 ± 9 kcal/mol

3 BeTe + 2 AlBr3 ⟶ 3 BeBr2 + Al2Te3
Formation energies (kcal/mol): BeTe -26; AlBr3 -119; BeBr2 -85; Al2Te3 -65.
ΔE = 3×(-85) + 1×(-65) − 3×(-26) − 2×(-119) = -4 ± 10 kcal/mol

CaS + CdBr2 ⟶ CaBr2 + CdS
Formation energies (kcal/mol): CaS -114; CdBr2 -73; CaBr2 -161; CdS -37.
ΔE = 1×(-161) + 1×(-37) − 1×(-114) − 1×(-73) = -11 ± 3 kcal/mol

Sr3N2 + 2 ScBr3 → 3 SrBr2 + 2 ScN   −298 ± 10 kcal/mol
ScBr3 + YI3 → ScI3 + YBr3   2 ± 1.3 kcal/mol
NaCl + RbF → NaF + RbCl   −10 ± 0.7 kcal/mol

3 BaO + 2 LaI3 ⟶ 3 BaI2 + La2O3   -148 ± 5 kcal/mol
4 CsI + ZrCl4 ⟶ 4 CsCl + ZrI4   26 ± 2 kcal/mol
4 ScN + 3 HfBr4 ⟶ 4 ScBr3 + Hf3N4   -62 ± 18 kcal/mol
6 LiI + Lu2Te3 ⟶ 3 Li2Te + 2 LuI3   56 ± 12 kcal/mol
3 SrI2 + Al2Se3 ⟶ 3 SrSe + 2 AlI3   54 ± 10 kcal/mol
3 BeI2 + 2 LuN ⟶ Be3N2 + 2 LuI3   -75 ± 10 kcal/mol
3 Li2Te + 2 AlI3 ⟶ 6 LiI + Al2Te3   -61 ± 12 kcal/mol
3 Rb2O + Nd2S3 ⟶ 3 Rb2S + Nd2O3   -172 ± 7 kcal/mol
Sc2Se3 + Lu2S3 ⟶ Sc2S3 + Lu2Se3   -3 ± 7 kcal/mol
2 NaF + Cs2Se ⟶ Na2Se + 2 CsF   12 ± 5 kcal/mol